## Relaxed crystal structures (computed, ±3 kJ/mol per atom)

### CaPrFeHfO6
Space group F-43m (No. 216), 40 atoms in the conventional cell
Cell: a = 7.945 Å
Ca ×4 at 0.0000 0.0000 0.5000; neighbours 12 O at 2.81 Å
Pr ×4 at 0.0000 0.0000 0.0000; neighbours 12 O at 2.81 Å
Hf ×4 at 0.2500 0.2500 0.2500; neighbours 6 O at 2.02 Å
Fe ×4 at 0.7500 0.7500 0.7500; neighbours 6 O at 1.95 Å
O ×24 at 0.9958 0.2500 0.2500; neighbours 1 Fe at 1.95 Å, 1 Hf at 2.02 Å, 2 Pr at 2.81 Å, 2 Ca at 2.81 Å
Volume 125.4 Å³ per formula unit, formation energy -2958 kJ/mol

### CaHoFe2O6
Space group P2_1 (No. 4), 20 atoms in the conventional cell
Cell: a = 5.549 Å, b = 5.256 Å, c = 7.457 Å, β = 90.69 °
Ca ×2 at 0.1919 0.4870 0.7535; neighbours 9 O at 2.30–3.04 Å
Ho ×2 at 0.6763 0.0181 0.7523; neighbours 9 O at 2.25–3.12 Å
Fe ×2 at 0.2429 0.0000 0.9999; neighbours 6 O at 1.97–2.01 Å
Fe ×2 at 0.2420 0.0045 0.5001; neighbours 6 O at 1.86–2.13 Å
O ×2 at 0.2246 0.1029 0.2586; neighbours 2 Fe at 1.88–2.01 Å, 2 Ho at 2.25–3.12 Å, 1 Ca at 2.39 Å
O ×2 at 0.9420 0.1887 0.9500; neighbours 2 Fe at 1.97 Å, 1 Ho at 2.26 Å, 2 Ca at 2.56 Å
O ×2 at 0.9327 0.2054 0.5527; neighbours 2 Fe at 1.89–2.06 Å, 1 Ho at 2.29 Å, 2 Ca at 2.54–2.64 Å
O ×2 at 0.4565 0.2935 0.9576; neighbours 2 Fe at 1.97–2.01 Å, 1 Ca at 2.34 Å, 2 Ho at 2.44–2.58 Å
O ×2 at 0.4439 0.2839 0.5467; neighbours 2 Fe at 1.88–2.13 Å, 1 Ca at 2.35 Å, 2 Ho at 2.43–2.63 Å
O ×2 at 0.7238 0.4158 0.2596; neighbours 2 Fe at 1.86–2.00 Å, 1 Ho at 2.29 Å, 2 Ca at 2.30–3.04 Å
Volume 108.7 Å³ per formula unit, formation energy -2468 kJ/mol

### Ca2FeIrO6
Space group P2_1/c (No. 14), 20 atoms in the conventional cell
Cell: a = 5.354 Å, b = 5.503 Å, c = 9.318 Å, β = 125.06 °
Ca ×4 at 0.7621 0.9465 0.7495; neighbours 9 O at 2.31–3.11 Å
Fe ×2 at 0.5000 0.5000 0.5000; neighbours 6 O at 1.99–2.01 Å
Ir ×2 at 0.0000 0.5000 0.0000; neighbours 6 O at 1.95 Å
O ×4 at 0.3359 0.4755 0.2475; neighbours 1 Ir at 1.95 Å, 1 Fe at 1.99 Å, 3 Ca at 2.31–3.11 Å
O ×4 at 0.7504 0.2020 0.5457; neighbours 1 Ir at 1.96 Å, 1 Fe at 2.00 Å, 3 Ca at 2.33–2.66 Å
O ×4 at 0.1512 0.2073 0.9539; neighbours 1 Ir at 1.96 Å, 1 Fe at 2.01 Å, 3 Ca at 2.34–2.66 Å
Volume 112.4 Å³ per formula unit, formation energy -2018 kJ/mol

### KCaSmFeO6
Space group F-43m (No. 216), 40 atoms in the conventional cell
Cell: a = 8.051 Å
K ×4 at 0.2500 0.2500 0.2500; neighbours 12 O at 2.85 Å
Ca ×4 at 0.7500 0.7500 0.7500; neighbours 12 O at 2.85 Å
Sm ×4 at 0.0000 0.5000 0.5000; neighbours 6 O at 2.19 Å
Fe ×4 at 0.0000 0.5000 0.0000; neighbours 6 O at 1.84 Å
O ×24 at 0.0000 0.2281 0.5000; neighbours 1 Fe at 1.84 Å, 1 Sm at 2.19 Å, 2 Ca at 2.85 Å, 2 K at 2.85 Å
Volume 130.5 Å³ per formula unit, formation energy -2033 kJ/mol

### CaLa2Mn2Fe2O12
Space group C2 (No. 5), 38 atoms in the conventional cell
Cell: a = 7.354 Å, b = 7.865 Å, c = 7.384 Å, β = 90.04 °
Ca ×2 at 0.5000 0.4994 0.5000; neighbours 12 O at 2.43–2.98 Å
La ×2 at 0.5000 0.5046 0.0000; neighbours 12 O at 2.52–3.00 Å
La ×2 at 0.5000 0.9976 0.5000; neighbours 12 O at 2.46–2.93 Å
Mn ×4 at 0.7485 0.2510 0.2478; neighbours 6 O at 1.87–1.92 Å
Fe ×4 at 0.2509 0.7519 0.7574; neighbours 6 O at 1.82–2.07 Å
O ×4 at 0.7036 0.7474 0.4964; neighbours 1 Fe at 1.90 Å, 1 Mn at 1.92 Å, 2 Ca at 2.46–2.95 Å, 2 La at 2.47–2.93 Å
O ×4 at 0.7699 0.9896 0.7373; neighbours 1 Mn at 1.89 Å, 1 Fe at 2.07 Å, 1 Ca at 2.44 Å, 2 La at 2.58–2.65 Å
O ×4 at 0.7710 0.0106 0.2624; neighbours 1 Mn at 1.90 Å, 1 Fe at 2.05 Å, 1 Ca at 2.43 Å, 2 La at 2.57–2.66 Å
O ×4 at 0.4962 0.7606 0.7932; neighbours 1 Fe at 1.82 Å, 1 Mn at 1.90 Å, 2 La at 2.53–2.86 Å, 1 Ca at 2.98 Å
O ×4 at 0.7028 0.2460 0.9984; neighbours 1 Fe at 1.82 Å, 1 Mn at 1.87 Å, 2 La at 2.52–2.90 Å
O ×4 at 0.4972 0.2474 0.3004; neighbours 1 Fe at 1.87 Å, 1 Mn at 1.89 Å, 2 La at 2.46–3.00 Å, 1 Ca at 2.47 Å
Volume 213.6 Å³ per formula unit, formation energy -4306 kJ/mol

### CaLaMnFeO6
Space group Pc (No. 7), 20 atoms in the conventional cell
Cell: a = 5.402 Å, b = 5.407 Å, c = 9.338 Å, β = 125.24 °
Ca ×2 at 0.7428 0.2850 0.2498; neighbours 10 O at 2.37–3.06 Å
La ×2 at 0.2545 0.7737 0.2501; neighbours 12 O at 2.41–3.10 Å
Mn ×2 at 0.4999 0.7502 0.9996; neighbours 6 O at 1.90 Å
Fe ×2 at 0.0007 0.2495 0.0006; neighbours 6 O at 1.98 Å
O ×2 at 0.1851 0.7591 0.7559; neighbours 1 Mn at 1.90 Å, 1 Fe at 1.98 Å, 2 Ca at 2.37–3.06 Å, 2 La at 2.56–2.91 Å
O ×2 at 0.7402 0.9608 0.9626; neighbours 1 Mn at 1.90 Å, 1 Fe at 1.99 Å, 1 Ca at 2.40 Å, 2 La at 2.62–2.71 Å
O ×2 at 0.3280 0.9720 0.5374; neighbours 1 Mn at 1.90 Å, 1 Fe at 1.99 Å, 1 Ca at 2.40 Å, 2 La at 2.63–2.70 Å
O ×2 at 0.8043 0.2629 0.7442; neighbours 1 Mn at 1.90 Å, 1 Fe at 1.98 Å, 2 La at 2.41–3.01 Å, 2 Ca at 2.47–2.98 Å
O ×2 at 0.2602 0.4670 0.5316; neighbours 1 Mn at 1.90 Å, 1 Fe at 1.98 Å, 2 La at 2.44–3.09 Å, 2 Ca at 2.57–2.69 Å
O ×2 at 0.6844 0.4771 0.9682; neighbours 1 Mn at 1.90 Å, 1 Fe at 1.98 Å, 2 La at 2.43–3.10 Å, 2 Ca at 2.58–2.67 Å
Volume 111.4 Å³ per formula unit, formation energy -2619 kJ/mol